Relaxed crystal structures (calculated, from a machine-learned potential, ±0.03 eV per atom)

Li4CuCr3P4O16
Space group P1 (No. 1), 28 atoms in the conventional cell
Cell: a = 4.693 Å, b = 6.079 Å, c = 10.045 Å, α = 90.78 °, β = 90.18 °, γ = 90.11 °
Li ×1 at 0.9987 0.7295 0.0067
Li ×1 at 0.9968 0.2545 0.0063
Li ×1 at 0.5069 0.2743 0.4989
Li ×1 at 0.4937 0.7399 0.4935
Cr ×1 at 0.5367 0.5004 0.7847
Cr ×1 at 0.4772 1.0000 0.2222
Cr ×1 at 0.0423 0.0023 0.7218
Cu ×1 at 0.9447 0.5032 0.2842
P ×1 at 0.8990 0.0054 0.4011
P ×1 at 0.5912 0.9872 0.9128
P ×1 at 0.4241 0.4948 0.0919
P ×1 at 0.0888 0.5119 0.5936
O ×1 at 0.8083 0.0148 0.5471
O ×1 at 0.7414 0.8087 0.3322
O ×1 at 0.7436 0.1959 0.3291
O ×1 at 0.7631 0.5088 0.6025
O ×1 at 0.7464 0.4942 0.0876
O ×1 at 0.7256 0.7780 0.8525
O ×1 at 0.7336 0.1794 0.8397
O ×1 at 0.7049 0.9998 0.0585
O ×1 at 0.2898 0.4906 0.9505
O ×1 at 0.2993 0.2861 0.1590
O ×1 at 0.3019 0.7080 0.1582
O ×1 at 0.2677 0.9908 0.9032
O ×1 at 0.2212 0.0010 0.3850
O ×1 at 0.2273 0.3226 0.6727
O ×1 at 0.2215 0.7253 0.6523
O ×1 at 0.2043 0.4925 0.4522
Volume 286.5 Å³ per formula unit, formation energy -66.87 eV per formula unit

Li6CuCr3P6O24
Space group P1 (No. 1), 40 atoms in the conventional cell
Cell: a = 8.159 Å, b = 8.335 Å, c = 8.397 Å, α = 61.07 °, β = 62.13 °, γ = 62.18 °
Li ×1 at 0.0165 0.9404 0.0139
Li ×1 at 0.2975 0.2352 0.8657
Li ×1 at 0.4903 0.5196 0.4080
Li ×1 at 0.6979 0.7973 0.1437
Li ×1 at 0.6467 0.4095 0.7622
Li ×1 at 0.7733 0.0973 0.3750
Cr ×1 at 0.4360 0.8635 0.8611
Cr ×1 at 0.0731 0.6372 0.6329
Cr ×1 at 0.9343 0.3584 0.3564
Cu ×1 at 0.4933 0.2102 0.1612
P ×1 at 0.2470 0.9595 0.2528
P ×1 at 0.2179 0.5663 0.9551
P ×1 at 0.2855 0.2372 0.5408
P ×1 at 0.7543 0.7311 0.4706
P ×1 at 0.7521 0.4734 0.0327
P ×1 at 0.7700 0.0250 0.7443
O ×1 at 0.8834 0.8859 0.6301
O ×1 at 0.9343 0.6020 0.5452
O ×1 at 0.2453 0.9795 0.0615
O ×1 at 0.9548 0.4712 0.8867
O ×1 at 0.2431 0.7527 0.3933
O ×1 at 0.4335 0.9800 0.2312
O ×1 at 0.2771 0.6948 0.9848
O ×1 at 0.1895 0.6666 0.7566
O ×1 at 0.2787 0.3956 0.5981
O ×1 at 0.5839 0.7645 0.6461
O ×1 at 0.8034 0.8995 0.2954
O ×1 at 0.6134 0.6800 0.0180
O ×1 at 0.3768 0.3688 0.9505
O ×1 at 0.2451 0.0692 0.7266
O ×1 at 0.4922 0.1829 0.4047
O ×1 at 0.7219 0.5965 0.4164
O ×1 at 0.7534 0.3806 0.2432
O ×1 at 0.6774 0.3561 0.0020
O ×1 at 0.5541 0.0535 0.7884
O ×1 at 0.7876 0.2293 0.6150
O ×1 at 0.0302 0.5409 0.1142
O ×1 at 0.8240 0.9607 0.9192
O ×1 at 0.1459 0.3141 0.4319
O ×1 at 0.0653 0.1142 0.3151
Volume 419.9 Å³ per formula unit, formation energy -97.16 eV per formula unit

Li4Cu3Cr3Te2O16
Space group P1 (No. 1), 28 atoms in the conventional cell
Cell: a = 5.798 Å, b = 5.869 Å, c = 9.568 Å, α = 92.24 °, β = 90.10 °, γ = 119.57 °
Li ×1 at 0.6659 0.3329 0.0892
Li ×1 at 0.9917 0.9847 0.0129
Li ×1 at 0.0033 0.0013 0.5214
Li ×1 at 0.3440 0.6960 0.5869
Cr ×1 at 0.8182 0.6532 0.7783
Cr ×1 at 0.1679 0.8233 0.2856
Cr ×1 at 0.6559 0.8231 0.2856
Cu ×1 at 0.3421 0.1698 0.7942
Cu ×1 at 0.8356 0.1750 0.7926
Cu ×1 at 0.1667 0.3324 0.2902
Te ×1 at 0.6698 0.3353 0.5137
Te ×1 at 0.3242 0.6505 0.0155
O ×1 at 0.3382 0.1590 0.4152
O ×1 at 0.5315 0.0641 0.6492
O ×1 at 0.6863 0.3662 0.8839
O ×1 at 0.9941 0.9847 0.7123
O ×1 at 0.9970 0.9938 0.2004
O ×1 at 0.8216 0.1567 0.4153
O ×1 at 0.5468 0.5245 0.6404
O ×1 at 0.9744 0.5212 0.6398
O ×1 at 0.1618 0.3195 0.9174
O ×1 at 0.8251 0.6499 0.3988
O ×1 at 0.0344 0.5281 0.1462
O ×1 at 0.4942 0.5293 0.1458
O ×1 at 0.3332 0.6656 0.3870
O ×1 at 0.1597 0.8030 0.9097
O ×1 at 0.4781 0.9567 0.1556
O ×1 at 0.6401 0.8032 0.9088
Volume 282.9 Å³ per formula unit, formation energy -47.39 eV per formula unit

Li4Cu2Cr3Ti3O16
Space group P1 (No. 1), 28 atoms in the conventional cell
Cell: a = 5.734 Å, b = 5.795 Å, c = 9.632 Å, α = 89.07 °, β = 89.59 °, γ = 60.65 °
Li ×1 at 0.3076 0.3630 0.8997
Li ×1 at 0.0312 0.9507 0.9913
Li ×1 at 0.9766 0.0374 0.4946
Li ×1 at 0.6860 0.6405 0.4016
Ti ×1 at 0.2213 0.0982 0.2165
Ti ×1 at 0.6801 0.1689 0.2152
Ti ×1 at 0.7817 0.3872 0.7218
Cr ×1 at 0.1588 0.6284 0.2111
Cr ×1 at 0.3166 0.9018 0.7122
Cr ×1 at 0.8308 0.8601 0.7102
Cu ×1 at 0.3338 0.3345 0.4877
Cu ×1 at 0.6732 0.6504 0.9904
O ×1 at 0.1416 0.1954 0.6009
O ×1 at 0.5154 0.9806 0.3211
O ×1 at 0.3490 0.2993 0.1050
O ×1 at 0.0175 0.9575 0.3155
O ×1 at 0.9806 0.0459 0.8139
O ×1 at 0.6593 0.1907 0.6070
O ×1 at 0.0590 0.4437 0.3328
O ×1 at 0.5023 0.4502 0.3351
O ×1 at 0.8720 0.2684 0.1023
O ×1 at 0.1344 0.7289 0.6155
O ×1 at 0.4848 0.5598 0.8333
O ×1 at 0.9367 0.5647 0.8353
O ×1 at 0.6529 0.7016 0.6054
O ×1 at 0.3431 0.7858 0.1067
O ×1 at 0.4893 0.0120 0.8188
O ×1 at 0.8640 0.7944 0.1071
Volume 278.9 Å³ per formula unit, formation energy -64.42 eV per formula unit

Li4Cu2Cr3V3O16
Space group P1 (No. 1), 28 atoms in the conventional cell
Cell: a = 5.733 Å, b = 5.742 Å, c = 9.770 Å, α = 92.81 °, β = 93.55 °, γ = 118.70 °
Li ×1 at 0.3320 0.7240 0.9165
Li ×1 at 0.9523 0.9416 0.9919
Li ×1 at 0.9608 0.9696 0.4871
Li ×1 at 0.7039 0.3702 0.3774
V ×1 at 0.3548 0.2402 0.7374
V ×1 at 0.2082 0.8653 0.2156
V ×1 at 0.8901 0.6787 0.6956
Cr ×1 at 0.1629 0.3358 0.2145
Cr ×1 at 0.6666 0.8188 0.2098
Cr ×1 at 0.8101 0.1527 0.7183
Cu ×1 at 0.3485 0.6459 0.4765
Cu ×1 at 0.6739 0.3177 0.0091
O ×1 at 0.1392 0.2805 0.6151
O ×1 at 0.5068 0.5360 0.3318
O ×1 at 0.3080 0.6516 0.1077
O ×1 at 0.0246 0.0082 0.3121
O ×1 at 0.0184 0.0021 0.8113
O ×1 at 0.6718 0.8090 0.6089
O ×1 at 0.0603 0.5431 0.3330
O ×1 at 0.5040 0.0004 0.3223
O ×1 at 0.8265 0.1283 0.0988
O ×1 at 0.1343 0.7868 0.5925
O ×1 at 0.5133 0.0612 0.8334
O ×1 at 0.9785 0.5197 0.8201
O ×1 at 0.6304 0.3264 0.6183
O ×1 at 0.2924 0.1167 0.1024
O ×1 at 0.4905 0.5122 0.8432
O ×1 at 0.8364 0.6571 0.1072
Volume 280.5 Å³ per formula unit, formation energy -58.88 eV per formula unit

Li2CuCrV4O12
Space group C2 (No. 5), 40 atoms in the conventional cell
Cell: a = 10.562 Å, b = 8.354 Å, c = 5.565 Å, β = 111.63 °
Li ×2 at 0.0000 0.7321 0.5000
Li ×2 at 0.0000 0.2864 0.0000
V ×4 at 0.7783 0.6094 0.9577
V ×4 at 0.7786 0.4003 0.4802
Cr ×2 at 0.0000 0.9312 0.0000
Cu ×2 at 0.0000 0.1315 0.5000
O ×4 at 0.6060 0.6044 0.9342
O ×4 at 0.8819 0.7693 0.0632
O ×4 at 0.6043 0.4128 0.3757
O ×4 at 0.8512 0.4393 0.8126
O ×4 at 0.8461 0.5187 0.3088
O ×4 at 0.8068 0.2053 0.4165
Volume 228.2 Å³ per formula unit, formation energy -45.11 eV per formula unit